Polymorphs of CsMg14WO16 (calculated, from a machine-learned potential, ±20 kJ/mol)

1) Pmm2, 400.1 Å³ per formula unit, energy above the lowest 0.0 kJ/mol; a = 4.083 Å, b = 8.212 Å, c = 11.933 Å
   Cs: 5 O at 2.89–3.23 Å
   Mg: 5 to 6 O at 1.91–2.36 Å
   W: 4 O at 1.87–2.05 Å
   O: 2 to 6 Mg at 1.91–2.36 Å, 0 to 2 Cs at 2.89–3.23 Å, 0 to 2 W at 1.87–2.05 Å

2) Pm, 364.6 Å³ per formula unit, energy above the lowest 258.6 kJ/mol; a = 8.492 Å, b = 4.096 Å, c = 10.498 Å, β = 93.2 °
   Cs: 8 O at 2.64–3.77 Å
   Mg: 4 to 6 O at 1.93–2.54 Å
   W: 6 O at 2.05–2.20 Å
   O: 2 to 6 Mg at 1.93–2.54 Å, 0 to 2 Cs at 2.64–3.77 Å, 0 to 2 W at 2.05–2.20 Å